# Mixtures of solids and their lowest-energy products at 0 K (calculated)

HfCl4 + TaCl5: no products of lower energy found
PdTe2 + 2 K2Te = 2 KTe + K2PdTe2   -0.29 ± 0.3 eV
CdSe + MoSe2: no products of lower energy found
ReS2 + Al2S3: no products of lower energy found
CaF2 + SnF4 = CaSnF6   -0.78 ± 0.06 eV
UCl6 + CuCl2: no products of lower energy found
2 GaCl3 + CuCl2 = CuGa2Cl8   -0.18 ± 0.08 eV
PrCl3 + ThCl4: no products of lower energy found
LuI3 + Hg: no products of lower energy found
RbCl + BaCl2: no products of lower energy found


GeCl4 + CdCl2: no products of lower energy found

Tm2S3 + 2 Sm = Tm + SmS + SmTmS2
Formation energies (kJ/mol): Tm2S3 -1140.9; Sm 0.0; Tm 0.0; SmS -464.4; SmTmS2 -902.1.
ΔE = 1×(0.0) + 1×(-464.4) + 1×(-902.1) − 1×(-1140.9) − 2×(0.0) ≈ -226 ± 20 kJ/mol

Cs2O + 3 B2O3 = 2 CsB3O5
Formation energies (kJ/mol): Cs2O -339.2395; B2O3 -1294.8428; CsB3O5 -2360.6323.
ΔE = 2×(-2360.6323) − 1×(-339.2395) − 3×(-1294.8428) ≈ -497 ± 30 kJ/mol

Dy2S3 + US3: no products of lower energy found

2 V2O5 + 5 Th = 4 V + 5 ThO2
Formation energies (kJ/mol): V2O5 -1569.9; Th 0.0; V 0.0; ThO2 -1234.2.
ΔE = 4×(0.0) + 5×(-1234.2) − 2×(-1569.9) − 5×(0.0) ≈ -3031 ± 40 kJ/mol

WBr6 + YbBr3: no products of lower energy found


RbF + Au: no products of lower energy found
RhBr3 + Ru: no products of lower energy found
PrCl3 + WCl4: no products of lower energy found